## Median bond lengths in relaxed crystals (computed, from a machine-learned potential)

bond      neighbours  average length, median (Å)  average length, middle 80% (Å)  crystals  example
Mn(II)–S  6           2.59                        2.57–2.64                       20        Nd3MnAlS7
Fe(II)–S  6           2.53                        2.49–2.57                       17        Ga2Fe2S5
Co(II)–S  6           2.51                        2.34–2.59                       8         CoNd3AlS7
Ni(II)–S  6           2.48                        2.38–2.57                       9         NiLa4S7
Zn(II)–S  6           2.52                        2.51–2.56                       4         Zn2Ga2S5


## Crystal structures of MgMn2S4 (±5 kJ/mol)

a) Imma, 131.4 Å³ per formula unit, energy above the lowest 0.0 kJ/mol; a = 7.056 Å, b = 7.333 Å, c = 10.155 Å
   Mg (0.000, 0.500, 0.500): 6 S at 2.54 Å
   Mn (0.750, 0.750, 0.750): 6 S at 2.38 Å
   Mn (0.500, 0.500, 0.500): 6 S at 2.55 Å
   S (0.000, 0.470, 0.250): 3 Mn at 2.39–2.55 Å, 1 Mg at 2.54 Å
   S (0.251, 0.250, 0.015): 3 Mn at 2.38–2.55 Å, 2 Mg at 2.54 Å

b) I4_1/amd, 135.7 Å³ per formula unit, energy above the lowest 13.1 kJ/mol; a = 6.878 Å, c = 11.476 Å; origin choice 2
   Mg (0.500, 0.750, 0.875): 4 S at 2.43 Å
   Mn (0.250, 0.250, 0.750): 6 S at 2.36–2.71 Å
   S (0.000, 0.016, 0.764): 3 Mn at 2.36–2.71 Å, 1 Mg at 2.43 Å

c) Fd-3m, 134.5 Å³ per formula unit, energy above the lowest 33.0 kJ/mol; a = 10.246 Å; origin choice 2
   Mg (0.375, 0.875, 0.875): 4 S at 2.42 Å
   Mn (0.000, 0.000, 0.000): 6 S at 2.45 Å
   S (0.239, 0.739, 0.739): 1 Mg at 2.42 Å, 3 Mn at 2.45 Å


## Mixtures of solids and their lowest-energy products at 0 K

MnS + Pr2S3: no products of lower energy found

BaI2 + Ca: no products of lower energy found

5 NiTe + 5 PdTe → Ni3Te4 + PdTe2 + 2 NiPd2Te2
Formation energies (eV): NiTe -0.570; PdTe -0.777; Ni3Te4 -2.073; PdTe2 -1.103; NiPd2Te2 -1.905.
ΔE = 1×(-2.073) + 1×(-1.103) + 2×(-1.905) − 5×(-0.570) − 5×(-0.777) ≈ -0.25 ± 0.6 eV


MnS + 2 Na → Mn + Na2S
Formation energies (kcal/mol): MnS −52; Na 0; Mn 0; Na2S −89.
ΔE = 1×(0) + 1×(−89) − 1×(−52) − 2×(0) = −37 ± 3 kcal/mol

EuCl2 + HfCl4: no products of lower energy found

WCl6 + GeCl4: no products of lower energy found

5 WBr4 + 4 Ta → 5 W + 4 TaBr5
Formation energies (kcal/mol): WBr4 −60; Ta 0; W 0; TaBr5 −139.
ΔE = 5×(0) + 4×(−139) − 5×(−60) − 4×(0) = −256 ± 13 kcal/mol

H2S + Fe → H2 + FeS
Formation energies (kcal/mol): H2S −13; Fe 0; H2 0; FeS −21.
ΔE = 1×(0) + 1×(−21) − 1×(−13) − 1×(0) = −8 ± 5 kcal/mol

3 MnI2 + 2 Ho → 3 Mn + 2 HoI3
Formation energies (kcal/mol): MnI2 −62.2; Ho 0.0; Mn 0.0; HoI3 −138.8.
ΔE = 3×(0.0) + 2×(−138.8) − 3×(−62.2) − 2×(0.0) ≈ −91 ± 5 kcal/mol

Cs2Se + ThSe2: no products of lower energy found

Dy2Te3 + Er2Te3: no products of lower energy found


## Crystal structures of MgMn4S8 (±2 kcal/mol)

A) R-3m, 248.5 Å³ per formula unit, relative energy 0.0 kcal/mol; a = 6.906 Å, c = 18.051 Å
   Mg (0.333, 0.667, 0.667): 6 S at 2.48 Å
   Mn (0.667, 0.333, 0.833): 6 S at 2.53 Å
   Mn (0.833, 0.667, 0.667): 6 S at 2.37 Å
   S (0.985, 0.493, 0.741): 3 Mn at 2.37–2.53 Å, 1 Mg at 2.48 Å
   S (0.333, 0.667, 0.928): 3 Mn at 2.38 Å
B) R-3m, 247.6 Å³ per formula unit, relative energy 1.0 kcal/mol; a = 6.912 Å, c = 17.954 Å
   Mg (0.667, 0.333, 0.833): 6 S at 2.52 Å
   Mn (0.833, 0.167, 0.667): 6 S at 2.37 Å
   Mn (0.000, 0.000, 0.000): 6 S at 2.48 Å
   S (0.826, 0.174, 0.925): 3 Mn at 2.37–2.48 Å, 1 Mg at 2.52 Å
   S (0.333, 0.667, 0.928): 3 Mn at 2.38 Å
C) F-43m, 244.8 Å³ per formula unit, relative energy 9.3 kcal/mol; a = 9.930 Å
   Mg (0.000, 0.500, 0.500): 4 S at 2.37 Å
   Mn (0.881, 0.881, 0.381): 6 S at 2.36–2.42 Å
   S (0.862, 0.638, 0.362): 1 Mg at 2.37 Å, 3 Mn at 2.42 Å
   S (0.882, 0.882, 0.618): 3 Mn at 2.36 Å


## Crystal structures of MnS (±7 meV/atom)

a) Pm-3m, 32.8 Å³ per formula unit, energy above the lowest 557 meV/atom; a = 3.203 Å
   Mn (0.500, 0.500, 0.500): 8 S at 2.77 Å
   S (0.000, 0.000, 0.000): 8 Mn at 2.77 Å
b) P6_3mc, 44.3 Å³ per formula unit, energy above the lowest 11 meV/atom; a = 3.989 Å, c = 6.432 Å
   Mn (0.667, 0.333, 0.002): 4 S at 2.43 Å
   S (0.333, 0.667, 0.123): 4 Mn at 2.43 Å
c) Fm-3m, 35.1 Å³ per formula unit, energy above the lowest 0 meV/atom; a = 5.197 Å
   Mn (0.000, 0.000, 0.000): 6 S at 2.60 Å
   S (0.500, 0.500, 0.500): 6 Mn at 2.60 Å


## Mixtures of solids and their lowest-energy products at 0 K

MnS + 2 BaS ⟶ Ba2MnS3
Formation energies (kcal/mol): MnS -52; BaS -113; Ba2MnS3 -283.
ΔE = 1×(-283) − 1×(-52) − 2×(-113) = -5 ± 3 kcal/mol

Dy2Te3 + MgTe: no products of lower energy found

CeI3 + LuI3: no products of lower energy found

Si3N4 + TmN: no products of lower energy found

MnF2 + Be ⟶ Mn + BeF2
Formation energies (kcal/mol): MnF2 -206.8; Be 0.0; Mn 0.0; BeF2 -247.4.
ΔE = 1×(0.0) + 1×(-247.4) − 1×(-206.8) − 1×(0.0) ≈ -41 ± 1.8 kcal/mol

Bi2S3 + PdS2: no products of lower energy found

ErCl3 + AlCl3: no products of lower energy found

HfI4 + CrI3: no products of lower energy found

MnTe + SrTe: no products of lower energy found

ReCl4 + PrCl3: no products of lower energy found


## Crystal structures of MnSO3

A) R-3, 63.2 Å³ per formula unit, relative energy 0 meV/atom
   Mn: 6 O at 2.14–2.23 Å
   S: 3 O at 1.53 Å
   O: 1 S at 1.53 Å, 2 Mn at 2.14–2.23 Å
B) P2_1/c, 66.0 Å³ per formula unit, relative energy 8 meV/atom
   Mn: 6 O at 2.14–2.33 Å
   S: 3 O at 1.53–1.55 Å
   O: 1 S at 1.53–1.55 Å, 2 Mn at 2.14–2.33 Å